# Relaxed crystal structures (computed, ±0.05 eV per atom)

### Be3Cd2N2F12
Space group P1 (No. 1), 76 atoms in the conventional cell
Cell: a = 9.570 Å, b = 10.518 Å, c = 10.609 Å, α = 93.84 °, β = 94.08 °, γ = 102.86 °
Be: neighbours 3 to 4 F at 1.45–1.65 Å
Cd: neighbours 5 to 6 F at 2.09–2.42 Å
N: neighbours 0 to 2 F at 1.31–1.36 Å
F: neighbours 0 to 2 Be at 1.45–1.65 Å, 0 to 2 Cd at 2.09–2.42 Å, 0 to 1 N at 1.31–1.36 Å
Volume 258.7 Å³ per formula unit, formation energy -39.67 eV per formula unit

### Na14Zn6Zr2Si5S7O48
Space group P1 (No. 1), 246 atoms in the conventional cell
Cell: a = 9.036 Å, b = 15.416 Å, c = 22.120 Å, α = 89.51 °, β = 88.95 °, γ = 89.96 °
Na: neighbours 5 to 9 O at 2.19–3.05 Å
Zr: neighbours 6 to 7 O at 1.93–2.97 Å
Zn: neighbours 4 to 5 O at 1.86–2.34 Å
Si: neighbours 4 O at 1.60–1.69 Å
S: neighbours 4 O at 1.44–1.51 Å
O: neighbours 0 to 1 S at 1.44–1.51 Å, 0 to 1 Zn at 1.86–2.34 Å, 0 to 4 Na at 2.19–3.05 Å, 0 to 1 Si at 1.60–1.69 Å, 0 to 1 Zr at 1.93–2.97 Å
Volume 1027.0 Å³ per formula unit, formation energy -185.47 eV per formula unit

### Er2CoAl4Ge2
Space group I4/mmm (No. 139), 18 atoms in the conventional cell
Cell: a = 4.086 Å, c = 19.257 Å
Er ×4 at 0.0000 0.0000 0.1843
Al ×8 at 0.0000 0.5000 0.0666
Co ×2 at 0.0000 0.0000 0.0000
Ge ×4 at 0.0000 0.0000 0.3351
Volume 160.7 Å³ per formula unit, formation energy -6.25 eV per formula unit
Same arrangement of atoms: Tb2NiAl4Ge2, Gd2CoAl4Ge2, Er2NiAl4Ge2